Relaxed crystal structures (calculated, ±5 kJ/mol per atom)

### Mg149Pb
Space group P-6m2 (No. 187), 150 atoms in the conventional cell
Cell: a = 15.893 Å, c = 15.563 Å
Mg ×6 at 0.2022 0.0011 0.5000; neighbours 11 Mg at 3.16–3.23 Å, 1 Pb at 3.20 Å
Mg ×3 at 0.7999 0.2001 0.5000; neighbours 12 Mg at 3.16–3.19 Å
Mg ×3 at 0.6001 0.2002 0.5000; neighbours 12 Mg at 3.17 Å
Mg ×3 at 0.1996 0.3992 0.5000; neighbours 12 Mg at 3.17–3.19 Å
Mg ×6 at 0.4007 0.4008 0.5000; neighbours 12 Mg at 3.16–3.19 Å
Mg ×3 at 0.4000 0.6000 0.5000; neighbours 12 Mg at 3.17–3.19 Å
Mg ×12 at 0.4668 0.1333 0.6666; neighbours 12 Mg at 3.17 Å
Mg ×2 at 0.6667 0.3333 0.6667; neighbours 12 Mg at 3.18 Å
Mg ×12 at 0.0664 0.3330 0.6665; neighbours 12 Mg at 3.16–3.18 Å
Mg ×6 at 0.2665 0.5331 0.6665; neighbours 12 Mg at 3.18 Å
Mg ×6 at 0.4666 0.5334 0.6667; neighbours 12 Mg at 3.17 Å
Mg ×6 at 0.8664 0.1336 0.6672; neighbours 12 Mg at 3.17–3.19 Å
Mg ×6 at 0.0672 0.1344 0.6682; neighbours 11 Mg at 3.16–3.21 Å, 1 Pb at 3.21 Å
Mg ×6 at 0.1999 0.3998 0.8330; neighbours 12 Mg at 3.18 Å
Mg ×6 at 0.4002 0.2001 0.8333; neighbours 12 Mg at 3.17 Å
Mg ×6 at 0.6000 0.2000 0.8334; neighbours 12 Mg at 3.18 Å
Mg ×12 at 0.5999 1.0000 0.8333; neighbours 12 Mg at 3.18 Å
Mg ×6 at 0.4000 0.6000 0.8332; neighbours 12 Mg at 3.17 Å
Mg ×2 at 0.0000 0.0000 0.8332; neighbours 12 Mg at 3.16–3.18 Å
Mg ×12 at 0.2003 0.0001 0.8339; neighbours 12 Mg at 3.16–3.18 Å
Mg ×3 at 0.0667 0.1333 0.0000; neighbours 12 Mg at 3.17 Å
Mg ×6 at 0.4667 0.1332 0.0000; neighbours 12 Mg at 3.18 Å
Mg ×3 at 0.2669 0.1334 0.0000; neighbours 12 Mg at 3.17 Å
Mg ×1 at 0.6667 0.3333 0.0000; neighbours 12 Mg at 3.18 Å
Mg ×6 at 0.0668 0.3335 0.0000; neighbours 12 Mg at 3.17 Å
Mg ×3 at 0.4666 0.5334 0.0000; neighbours 12 Mg at 3.18 Å
Mg ×3 at 0.2667 0.5334 0.0000; neighbours 12 Mg at 3.18 Å
Pb ×1 at 0.0000 0.0000 0.5000; neighbours 12 Mg at 3.20 Å
Volume 3404.6 Å³ per formula unit, formation energy −19 kJ/mol

### MgPb2
Space group P-6m2 (No. 187), 6 atoms in the conventional cell
Cell: a = 3.468 Å, c = 15.521 Å
Mg ×2 at 0.6667 0.3333 0.8424; neighbours 6 Pb at 3.16 Å, 6 Mg at 3.47 Å
Pb ×2 at 0.0000 0.0000 0.3162; neighbours 3 Mg at 3.17 Å, 9 Pb at 3.47–3.49 Å
Pb ×1 at 0.6667 0.3333 0.5000; neighbours 12 Pb at 3.47–3.49 Å
Pb ×1 at 0.0000 0.0000 0.0000; neighbours 6 Mg at 3.16 Å, 6 Pb at 3.47 Å
Volume 80.8 Å³ per formula unit, formation energy −5 kJ/mol

### Mg5Pb
Space group P-62m (No. 189), 6 atoms in the conventional cell
Cell: a = 5.572 Å, c = 5.221 Å
Mg ×3 at 0.0000 0.6601 0.5000; neighbours 10 Mg at 3.19–3.28 Å, 2 Pb at 3.22 Å
Mg ×2 at 0.3333 0.6667 0.0000; neighbours 9 Mg at 3.19–3.22 Å, 3 Pb at 3.22 Å
Pb ×1 at 0.0000 0.0000 0.0000; neighbours 12 Mg at 3.22 Å
Volume 140.4 Å³ per formula unit, formation energy −14 kJ/mol

### MgPb5
Space group R32 (No. 155), 18 atoms in the conventional cell
Cell: a = 5.912 Å, c = 16.851 Å
Mg ×3 at 0.3333 0.6667 0.1667; neighbours 12 Pb at 3.41 Å
Pb ×9 at 0.3280 0.3333 0.3333; neighbours 10 Pb at 3.39–3.47 Å, 2 Mg at 3.42 Å
Pb ×6 at 0.0000 0.0000 0.1651; neighbours 3 Mg at 3.41 Å, 9 Pb at 3.41–3.44 Å
Volume 170.0 Å³ per formula unit, formation energy 6 kJ/mol

### Mg5Pb
Space group Amm2 (No. 38), 12 atoms in the conventional cell
Cell: a = 5.172 Å, b = 3.313 Å, c = 16.415 Å
Mg ×2 at 0.0000 0.0000 0.0003; neighbours 12 Mg at 3.16–3.31 Å
Mg ×2 at 0.0000 0.5000 0.1661; neighbours 8 Mg at 3.19–3.31 Å, 4 Pb at 3.21 Å
Mg ×2 at 0.0000 0.0000 0.3367; neighbours 10 Mg at 3.16–3.31 Å, 2 Pb at 3.19 Å
Mg ×2 at 0.5000 0.5000 0.0517; neighbours 10 Mg at 3.14–3.31 Å, 2 Pb at 3.26 Å
Mg ×2 at 0.5000 0.5000 0.3891; neighbours 10 Mg at 3.14–3.31 Å, 2 Pb at 3.19 Å
Pb ×2 at 0.5000 0.0000 0.2227; neighbours 10 Mg at 3.19–3.26 Å, 2 Pb at 3.31 Å
Volume 140.6 Å³ per formula unit, formation energy −13 kJ/mol

### Mg3Pb
Space group I4/mmm (No. 139), 8 atoms in the conventional cell
Cell: a = 4.491 Å, c = 9.222 Å
Mg ×2 at 0.0000 0.0000 0.5000; neighbours 4 Pb at 3.18 Å, 8 Mg at 3.22 Å
Mg ×4 at 0.0000 0.5000 0.2500; neighbours 8 Mg at 3.18–3.22 Å, 4 Pb at 3.22 Å
Pb ×2 at 0.5000 0.5000 0.5000; neighbours 12 Mg at 3.18–3.22 Å
Volume 93.0 Å³ per formula unit, formation energy −27 kJ/mol